Polymorphs of MgPb3V2O8 (calculated, ±7 meV/atom)

A) P1, 221.7 Å³ per formula unit, energy above the lowest 113 meV/atom; a = 5.825 Å, b = 5.857 Å, c = 7.239 Å, α = 91.7 °, β = 107.3 °, γ = 108.4 °
   Mg: 5 O at 2.02–2.09 Å
   V: 4 to 5 O at 1.68–2.04 Å
   Pb: 5 to 6 O at 2.24–3.04 Å
   O: 1 to 2 V at 1.68–2.04 Å, 0 to 1 Mg at 2.02–2.09 Å, 1 to 4 Pb at 2.24–3.04 Å

B) Cm, 208.9 Å³ per formula unit, energy above the lowest 0 meV/atom; a = 10.419 Å, b = 5.411 Å, c = 7.711 Å, β = 106.1 °
   Mg: 5 O at 2.02–2.08 Å
   V: 5 O at 1.64–1.96 Å
   Pb: 4 to 6 O at 2.26–2.90 Å
   O: 1 to 2 V at 1.64–1.96 Å, 0 to 1 Mg at 2.02–2.08 Å, 0 to 3 Pb at 2.26–2.90 Å